Crystal structures (computed, from a machine-learned potential, ±0.05 eV per atom)

Lu2P4O13
Space group P2_1/c (No. 14), 76 atoms in the conventional cell
Cell: a = 8.752 Å, b = 9.460 Å, c = 13.805 Å, β = 106.88 °
Lu ×4; neighbours 6 O at 2.13–2.32 Å
Lu ×4; neighbours 6 O at 2.12–2.28 Å
P ×4; neighbours 4 O at 1.49–1.59 Å
P ×4; neighbours 4 O at 1.48–1.60 Å
P ×4; neighbours 4 O at 1.48–1.60 Å
P ×4; neighbours 4 O at 1.49–1.59 Å
O ×4; neighbours 2 P at 1.60 Å
O ×4; neighbours 1 P at 1.50 Å, 1 Lu at 2.14 Å
O ×4; neighbours 1 P at 1.53 Å, 2 Lu at 2.28 Å
O ×4; neighbours 1 P at 1.48 Å, 1 Lu at 2.16 Å
O ×4; neighbours 2 P at 1.57–1.59 Å
O ×4; neighbours 1 P at 1.49 Å, 1 Lu at 2.13 Å
O ×4; neighbours 1 P at 1.49 Å, 1 Lu at 2.19 Å
O ×4; neighbours 1 P at 1.49 Å, 1 Lu at 2.12 Å
O ×4; neighbours 1 P at 1.48 Å, 1 Lu at 2.15 Å
O ×4; neighbours 1 P at 1.49 Å, 1 Lu at 2.21 Å
O ×4; neighbours 2 P at 1.56–1.59 Å
O ×4; neighbours 1 P at 1.50 Å, 1 Lu at 2.16 Å
O ×4; neighbours 1 P at 1.55 Å, 2 Lu at 2.29–2.32 Å
Volume 273.4 Å³ per formula unit, formation energy −56.82 eV per formula unit

Na6Y3TaSi4S2O24
Space group P1 (No. 1), 120 atoms in the conventional cell
Cell: a = 9.112 Å, b = 9.139 Å, c = 22.243 Å, α = 89.18 °, β = 89.96 °, γ = 60.12 °
Na: neighbours 5 to 8 O at 2.23–3.03 Å
Y: neighbours 6 to 7 O at 2.13–2.76 Å
Ta: neighbours 6 O at 1.89–2.24 Å
Si: neighbours 4 O at 1.59–1.71 Å
S: neighbours 4 O at 1.45–1.50 Å
O: neighbours 0 to 1 Si at 1.59–1.71 Å, 0 to 2 Y at 2.13–2.76 Å, 0 to 1 S at 1.45–1.50 Å, 0 to 3 Na at 2.23–3.03 Å, 0 to 1 Ta at 1.89–2.24 Å
Volume 535.3 Å³ per formula unit, formation energy −113.09 eV per formula unit

Mg6MoC
Space group P1 (No. 1), 8 atoms in the conventional cell
Cell: a = 5.326 Å, b = 5.405 Å, c = 5.435 Å, α = 99.04 °, β = 101.52 °, γ = 98.29 °
Mg ×1; neighbours 1 C at 2.28 Å, 10 Mg at 2.92–3.30 Å, 2 Mo at 3.01–3.10 Å
Mg ×1; neighbours 10 Mg at 2.89–3.30 Å, 2 Mo at 3.03–3.15 Å
Mg ×1; neighbours 1 C at 2.28 Å, 10 Mg at 2.96–3.33 Å, 2 Mo at 3.11–3.27 Å
Mg ×1; neighbours 1 C at 2.23 Å, 10 Mg at 2.96–3.31 Å, 2 Mo at 2.97–3.06 Å
Mg ×1; neighbours 1 C at 2.22 Å, 10 Mg at 2.89–3.30 Å, 2 Mo at 3.00–3.10 Å
Mg ×1; neighbours 1 C at 2.27 Å, 10 Mg at 2.92–3.33 Å, 2 Mo at 2.96–3.08 Å
Mo ×1; neighbours 1 C at 1.90 Å, 12 Mg at 2.96–3.27 Å
C ×1; neighbours 1 Mo at 1.90 Å, 5 Mg at 2.22–2.28 Å
Volume 148.9 Å³ per formula unit, formation energy 1.70 eV per formula unit

* * *

Crystal structure (±5 kJ/mol per atom)

Al3H7P3O12
Space group P1 (No. 1), 150 atoms in the conventional cell
Cell: a = 8.361 Å, b = 18.516 Å, c = 18.517 Å, α = 60.01 °, β = 89.99 °, γ = 89.99 °
Al: neighbours 4 O at 1.71–1.76 Å
P: neighbours 4 O at 1.51–1.53 Å
H: neighbours 0 to 1 H at 0.74 Å
O: neighbours 1 P at 1.51–1.53 Å, 1 Al at 1.71–1.76 Å
Volume 413.8 Å³ per formula unit, formation energy -4956 kJ/mol